# Relaxed crystal structure (calculated, ±3 kJ/mol per atom)

BaLa4Cr4TiO15
Space group Imma (No. 74), 100 atoms in the conventional cell
Cell: a = 7.756 Å, b = 27.319 Å, c = 5.564 Å
Ba ×4 at 0.0000 0.2500 0.2505; neighbours 12 O at 2.62–2.94 Å
La ×8 at 0.0000 0.6481 0.2491; neighbours 12 O at 2.42–3.15 Å
La ×8 at 0.5000 0.5501 0.7566; neighbours 12 O at 2.41–3.16 Å
Ti ×4 at 0.2500 0.2500 0.7500; neighbours 6 O at 1.95 Å
Cr ×8 at 0.2500 0.6489 0.7500; neighbours 6 O at 1.97–1.99 Å
Cr ×8 at 0.7500 0.5495 0.2500; neighbours 6 O at 1.96–1.98 Å
O ×16 at 0.2304 0.6979 0.4873; neighbours 1 Ti at 1.95 Å, 1 Cr at 1.99 Å, 2 La at 2.61–2.82 Å, 2 Ba at 2.71–2.92 Å
O ×4 at 0.5000 0.2500 0.7212; neighbours 2 Ti at 1.95 Å, 2 Ba at 2.62–2.94 Å, 2 La at 2.79 Å
O ×16 at 0.7109 0.5994 0.0014; neighbours 2 Cr at 1.96 Å, 4 La at 2.52–2.98 Å
O ×8 at 0.5000 0.6455 0.6851; neighbours 2 Cr at 1.97 Å, 3 La at 2.42–3.15 Å, 1 Ba at 2.88 Å
O ×8 at 0.2092 0.5000 0.5000; neighbours 2 Cr at 1.97 Å, 4 La at 2.52–3.00 Å
O ×8 at 0.0000 0.5502 0.1762; neighbours 2 Cr at 1.98 Å, 4 La at 2.41–3.16 Å
Volume 294.7 Å³ per formula unit, formation energy -7766 kJ/mol